# Relaxed crystal structures (computed, machine-learned potential, ±0.7 kcal/mol per atom)

Li3Mo4P5O24
Space group Cc (No. 9), 144 atoms in the conventional cell
Cell: a = 16.758 Å, b = 8.418 Å, c = 14.971 Å, β = 118.36 °
Li ×4 at 0.9683 0.9945 0.9852; neighbours 3 O at 1.98–2.04 Å
Li ×4 at 0.6753 0.9808 0.7244; neighbours 4 O at 1.97–2.04 Å
Li ×4 at 0.8251 0.4825 0.7713; neighbours 4 O at 1.95–2.07 Å
Mo ×4 at 0.8371 0.1810 0.6802; neighbours 6 O at 1.69–2.08 Å
Mo ×4 at 0.1649 0.8212 0.3182; neighbours 6 O at 1.69–2.07 Å
Mo ×4 at 0.6028 0.8058 0.4801; neighbours 6 O at 1.68–2.10 Å
Mo ×4 at 0.3996 0.8091 0.0172; neighbours 6 O at 1.68–2.08 Å
P ×4 at 0.5113 0.8222 0.8955; neighbours 4 O at 1.50–1.55 Å
P ×4 at 0.7435 0.5056 0.5414; neighbours 4 O at 1.52–1.54 Å
P ×4 at 0.4901 0.8219 0.6014; neighbours 4 O at 1.50–1.55 Å
P ×4 at 0.5011 0.3933 0.7493; neighbours 4 O at 1.52 Å
P ×4 at 0.7588 0.0063 0.9555; neighbours 4 O at 1.52–1.54 Å
O ×4 at 0.8514 0.0777 0.9788; neighbours 1 P at 1.54 Å, 1 Li at 2.04 Å, 1 Mo at 2.08 Å
O ×4 at 0.5295 0.9958 0.9257; neighbours 1 P at 1.52 Å, 1 Mo at 2.00 Å
O ×4 at 0.4740 0.9974 0.5742; neighbours 1 P at 1.52 Å, 1 Mo at 1.98 Å
O ×4 at 0.5194 0.2865 0.8389; neighbours 1 P at 1.52 Å, 1 Mo at 2.05 Å
O ×4 at 0.3314 0.1243 0.3991; neighbours 1 Mo at 1.68 Å, 1 Li at 2.07 Å
O ×4 at 0.1685 0.6250 0.0982; neighbours 1 Mo at 1.68 Å, 1 Li at 2.04 Å
O ×4 at 0.5051 0.7297 0.5207; neighbours 1 P at 1.55 Å, 1 Li at 1.98 Å, 1 Mo at 2.10 Å
O ×4 at 0.4222 0.8247 0.7930; neighbours 1 P at 1.55 Å, 1 Li at 2.00 Å, 1 Mo at 2.02 Å
O ×4 at 0.7319 0.6265 0.7672; neighbours 1 Mo at 1.69 Å, 1 Li at 1.95 Å
O ×4 at 0.7423 0.5868 0.9536; neighbours 1 P at 1.52 Å, 1 Mo at 1.97 Å
O ×4 at 0.6879 0.8612 0.4246; neighbours 1 P at 1.53 Å, 1 Mo at 2.02 Å
O ×4 at 0.7689 0.3934 0.6321; neighbours 1 P at 1.54 Å, 1 Li at 1.98 Å, 1 Mo at 2.06 Å
O ×4 at 0.5844 0.4931 0.7698; neighbours 1 P at 1.53 Å, 1 Mo at 1.97 Å
O ×4 at 0.2310 0.6060 0.3646; neighbours 1 P at 1.54 Å, 1 Li at 1.99 Å, 1 Mo at 2.06 Å
O ×4 at 0.5875 0.2556 0.3865; neighbours 1 P at 1.50 Å, 1 Mo at 2.07 Å
O ×4 at 0.3172 0.1343 0.5752; neighbours 1 P at 1.54 Å, 1 Mo at 2.01 Å
O ×4 at 0.4929 0.2722 0.4731; neighbours 1 P at 1.55 Å, 1 Li at 2.03 Å, 1 Mo at 2.08 Å
O ×4 at 0.2700 0.3753 0.2303; neighbours 1 Mo at 1.69 Å, 1 Li at 1.97 Å
O ×4 at 0.5789 0.1801 0.2031; neighbours 1 P at 1.54 Å, 1 Li at 2.01 Å, 1 Mo at 2.02 Å
O ×4 at 0.4789 0.2969 0.6545; neighbours 1 P at 1.52 Å, 1 Mo at 2.05 Å
O ×4 at 0.7623 0.0820 0.5455; neighbours 1 P at 1.52 Å, 1 Mo at 1.98 Å
O ×4 at 0.4130 0.7446 0.6090; neighbours 1 P at 1.50 Å, 1 Mo at 2.08 Å
O ×4 at 0.6519 0.5813 0.5137; neighbours 1 P at 1.53 Å, 1 Mo at 2.03 Å
O ×4 at 0.4218 0.5006 0.7345; neighbours 1 P at 1.53 Å, 1 Mo at 1.97 Å
Volume 464.7 Å³ per formula unit, formation energy -1922 kcal/mol

Li2MoP2O8
Space group P2_1 (No. 4), 26 atoms in the conventional cell
Cell: a = 4.934 Å, b = 8.299 Å, c = 7.401 Å, β = 98.33 °
Li ×2 at 0.5882 0.5779 0.6104; neighbours 4 O at 1.81–2.09 Å
Li ×2 at 0.1532 0.5153 0.8364; neighbours 4 O at 1.81–2.12 Å
Mo ×2 at 0.7624 0.0025 0.7585; neighbours 6 O at 1.98–2.08 Å
P ×2 at 0.6660 0.6776 0.0073; neighbours 4 O at 1.49–1.56 Å
P ×2 at 0.1840 0.8310 0.5124; neighbours 4 O at 1.49–1.56 Å
O ×2 at 0.5240 0.3961 0.4166; neighbours 1 P at 1.56 Å, 1 Mo at 1.98 Å, 1 Li at 2.07 Å
O ×2 at 0.2174 0.6537 0.4625; neighbours 1 P at 1.53 Å, 1 Mo at 2.08 Å, 1 Li at 2.09 Å
O ×2 at 0.9225 0.4360 0.6454; neighbours 1 P at 1.49 Å, 2 Li at 1.81–2.01 Å
O ×2 at 0.4848 0.1579 0.8249; neighbours 1 P at 1.55 Å, 1 Mo at 1.99 Å
O ×2 at 0.9523 0.5960 0.0548; neighbours 1 P at 1.56 Å, 1 Mo at 1.98 Å, 1 Li at 2.12 Å
O ×2 at 0.2828 0.3571 0.0220; neighbours 1 P at 1.53 Å, 1 Li at 1.94 Å, 1 Mo at 2.06 Å
O ×2 at 0.0146 0.8381 0.6731; neighbours 1 P at 1.55 Å, 1 Mo at 2.01 Å
O ×2 at 0.4928 0.1052 0.1603; neighbours 1 P at 1.49 Å, 2 Li at 1.81–1.90 Å
Volume 149.9 Å³ per formula unit, formation energy -720 kcal/mol